# Crystal structure (computed, ±1.2 kcal/mol per atom)

### C4H12N2O9
Space group Pnma (No. 62), 108 atoms in the conventional cell
Cell: a = 11.266 Å, b = 12.262 Å, c = 6.639 Å
H ×8 at 0.2828 0.4984 0.3051
H ×8 at 0.6495 0.1871 0.8623
H ×8 at 0.8846 0.3186 0.4976
H ×4 at 0.7792 0.2500 0.6192
H ×4 at 0.7778 0.2500 0.3711
H ×4 at 0.8505 0.2500 0.9532
H ×4 at 0.9910 0.2500 0.8733
H ×8 at 0.9557 0.3193 0.0800
C ×8 at 0.9930 0.5116 0.2656
C ×8 at 0.1198 0.4642 0.2508
N ×4 at 0.8330 0.2500 0.4927
N ×4 at 0.9383 0.2500 0.9975
O ×8 at 0.9806 0.6029 0.3453
O ×8 at 0.9131 0.4513 0.1949
O ×8 at 0.2012 0.5319 0.3163
O ×8 at 0.1376 0.3734 0.1851
O ×4 at 0.7023 0.2500 0.8512
Volume 229.3 Å³ per formula unit, formation energy -589 kcal/mol


# Crystal structures

### Cr12P7
Space group P-6 (No. 174), 19 atoms in the conventional cell
Cell: a = 8.957 Å, c = 3.306 Å
Cr ×3 at 0.0404 0.8411 0.0000
Cr ×3 at 0.6814 0.5996 0.0000
Cr ×3 at 0.1789 0.4742 0.5000
Cr ×3 at 0.4646 0.3459 0.5000
P ×1 at 0.6667 0.3333 0.0000
P ×3 at 0.1111 0.6206 0.0000
P ×3 at 0.8345 0.7905 0.5000
Volume 229.7 Å³ per formula unit, formation energy -187 kcal/mol

### Sc2TiIr5B2
Space group P4/mbm (No. 127), 20 atoms in the conventional cell
Cell: a = 9.284 Å, c = 3.125 Å
Sc ×4 at 0.1757 0.6757 0.0000
Ti ×2 at 0.5000 0.5000 0.0000
B ×4 at 0.6211 0.1211 0.0000
Ir ×8 at 0.7171 0.5705 0.5000
Ir ×2 at 0.0000 0.5000 0.5000
Volume 134.7 Å³ per formula unit, formation energy -201 kcal/mol
Same arrangement of atoms: Sc2Ir5NiB2, Sc2MnRh5B2, Sc2CrRh5B2, Sc2Ir5AlB2